Relaxed crystal structure (calculated, ±0.03 eV per atom)

OsO2F2
Space group P1 (No. 1), 40 atoms in the conventional cell
Cell: a = 7.214 Å, b = 9.181 Å, c = 9.724 Å, α = 79.94 °, β = 79.33 °, γ = 79.96 °
Os ×1 at 0.9899 0.0406 0.1426; neighbours 4 F at 1.86–2.00 Å, 2 O at 1.88–1.90 Å
Os ×1 at 0.1645 0.9570 0.4703; neighbours 3 O at 1.66–1.87 Å, 2 F at 1.86–1.98 Å
Os ×1 at 0.6424 0.9758 0.4554; neighbours 3 O at 1.67–1.85 Å, 3 F at 1.86–2.18 Å
Os ×1 at 0.3582 0.7380 0.0107; neighbours 3 O at 1.69–1.82 Å, 2 F at 1.85–2.11 Å
Os ×1 at 0.7000 0.5495 0.5375; neighbours 4 F at 1.86–2.00 Å, 2 O at 1.86–1.93 Å
Os ×1 at 0.0646 0.4381 0.7392; neighbours 4 O at 1.69–2.14 Å, 1 F at 1.87 Å
Os ×1 at 0.0782 0.5013 0.2539; neighbours 4 O at 1.69–2.02 Å, 1 F at 1.88 Å
Os ×1 at 0.4597 0.2310 0.9457; neighbours 2 O at 1.66–1.73 Å, 3 F at 1.86–2.32 Å
O ×1 at 0.1218 0.7920 0.5608; neighbours 1 Os at 1.66 Å
O ×1 at 0.4474 0.8187 0.1228; neighbours 1 Os at 1.69 Å
O ×1 at 0.6104 0.9417 0.6324; neighbours 1 Os at 1.67 Å
O ×1 at 0.4286 0.9178 0.4131; neighbours 2 Os at 1.85–1.87 Å
O ×1 at 0.2838 0.8245 0.8574; neighbours 1 Os at 1.70 Å
O ×1 at 0.7790 0.9872 0.2752; neighbours 2 Os at 1.84–1.88 Å
O ×1 at 0.2768 0.5601 0.0870; neighbours 2 Os at 1.82–2.02 Å
O ×1 at 0.9077 0.5508 0.1496; neighbours 1 Os at 1.69 Å
O ×1 at 0.8530 0.5535 0.6801; neighbours 2 Os at 1.83–1.93 Å
O ×1 at 0.2101 0.3287 0.2723; neighbours 1 Os at 1.70 Å
O ×1 at 0.2190 0.4463 0.5850; neighbours 1 Os at 1.69 Å
O ×1 at 0.6124 0.3410 0.9623; neighbours 1 Os at 1.66 Å
O ×1 at 0.3083 0.3347 0.8348; neighbours 2 Os at 1.73–2.14 Å
O ×1 at 0.9119 0.4628 0.4228; neighbours 2 Os at 1.86 Å
O ×1 at 0.9731 0.2770 0.7977; neighbours 1 Os at 1.69 Å
O ×1 at 0.1567 0.0002 0.2794; neighbours 2 Os at 1.84–1.90 Å
F ×1 at 0.0858 0.8315 0.1032; neighbours 2 Os at 2.00–2.11 Å
F ×1 at 0.8502 0.0589 0.9950; neighbours 1 Os at 1.87 Å
F ×1 at 0.1557 0.6486 0.3332; neighbours 1 Os at 1.88 Å
F ×1 at 0.0575 0.5764 0.8604; neighbours 1 Os at 1.87 Å
F ×1 at 0.4867 0.6449 0.6488; neighbours 1 Os at 1.88 Å
F ×1 at 0.7698 0.7516 0.4557; neighbours 2 Os at 2.00–2.10 Å
F ×1 at 0.5909 0.6446 0.9298; neighbours 1 Os at 1.85 Å
F ×1 at 0.5512 0.5686 0.3951; neighbours 1 Os at 1.87 Å
F ×1 at 0.6376 0.3634 0.6229; neighbours 1 Os at 1.86 Å
F ×1 at 0.4751 0.1208 0.1245; neighbours 1 Os at 1.86 Å
F ×1 at 0.1969 0.1014 0.5725; neighbours 1 Os at 1.86 Å
F ×1 at 0.5425 0.1779 0.4293; neighbours 1 Os at 1.86 Å
F ×1 at 0.1986 0.1035 0.9987; neighbours 2 Os at 1.95–2.32 Å
F ×1 at 0.9113 0.2397 0.1668; neighbours 1 Os at 1.86 Å
F ×1 at 0.5375 0.0458 0.8844; neighbours 1 Os at 1.86 Å
F ×1 at 0.8952 0.0540 0.4921; neighbours 2 Os at 1.98–2.18 Å
Volume 77.1 Å³ per formula unit, formation energy -5.72 eV per formula unit

Relaxed crystal structures

OsO2F4
Space group P6_1 (No. 169), 42 atoms in the conventional cell
Cell: a = 4.859 Å, c = 27.126 Å
Os ×6; neighbours 2 O at 1.69 Å, 4 F at 1.84–1.90 Å
O ×6; neighbours 1 Os at 1.69 Å
O ×6; neighbours 1 Os at 1.69 Å
F ×6; neighbours 1 Os at 1.84 Å
F ×6; neighbours 1 Os at 1.84 Å
F ×6; neighbours 1 Os at 1.90 Å
F ×6; neighbours 1 Os at 1.90 Å
Volume 92.4 Å³ per formula unit, formation energy -9.10 eV per formula unit

---

OsO2F2
Space group P-1 (No. 2), 10 atoms in the conventional cell
Cell: a = 4.550 Å, b = 5.299 Å, c = 5.527 Å, α = 100.54 °, β = 105.67 °, γ = 102.86 °
Os ×2; neighbours 3 F at 1.86–2.26 Å, 2 O at 1.88–1.91 Å, 1 Os at 2.32 Å
O ×2; neighbours 1 O at 1.41 Å, 1 Os at 1.91 Å
O ×2; neighbours 1 O at 1.41 Å, 1 Os at 1.88 Å
F ×2; neighbours 2 Os at 1.98–2.26 Å
F ×2; neighbours 1 Os at 1.86 Å
Volume 60.4 Å³ per formula unit, formation energy -3.80 eV per formula unit

---

OsOF5
Space group Pnma (No. 62), 28 atoms in the conventional cell
Cell: a = 9.159 Å, b = 8.413 Å, c = 4.858 Å
Os ×4; neighbours 1 O at 1.67 Å, 5 F at 1.84–1.87 Å
O ×4; neighbours 1 Os at 1.67 Å
F ×4; neighbours 1 Os at 1.87 Å
F ×8; neighbours 1 Os at 1.85 Å
F ×8; neighbours 1 Os at 1.84 Å
Volume 93.6 Å³ per formula unit, formation energy -10.38 eV per formula unit